Mixtures of solids and their lowest-energy products at 0 K (calculated)

ZrS2 + P2S5 → ZrP2S7   -67 ± 20 kJ/mol
ZnTe + Cu: no products of lower energy found
WO3 + 3 Sr → W + 3 SrO   -929 ± 13 kJ/mol
2 As2Se3 + 3 Ti → 4 As + 3 TiSe2   -931 ± 50 kJ/mol

MnO + PuO2: no products of lower energy found
TcI4 + Hf ⟶ Tc + HfI4   -105 ± 3 kcal/mol

SbCl3 + Au: no products of lower energy found

NdCl3 + Re: no products of lower energy found